Crystal structures (computed, from a machine-learned potential, ±1.2 kcal/mol per atom)

### ScH6N2Br3
Space group P-1 (No. 2), 48 atoms in the conventional cell
Cell: a = 7.164 Å, b = 9.969 Å, c = 11.254 Å, α = 105.51 °, β = 90.98 °, γ = 109.41 °
Sc ×2 at 0.1674 0.7935 0.1939; neighbours 3 N at 2.25–2.27 Å, 3 Br at 2.53–2.68 Å
Sc ×2 at 0.3232 0.2254 0.3048; neighbours 1 N at 2.24 Å, 5 Br at 2.58–2.71 Å
H ×2 at 0.0261 0.7834 0.4227; neighbours 1 N at 1.02 Å
H ×2 at 0.2231 0.9274 0.0013; neighbours 1 N at 1.02 Å
H ×2 at 0.0506 0.7638 0.9461; neighbours 1 N at 1.02 Å
H ×2 at 0.2163 0.7266 0.4199; neighbours 1 N at 1.02 Å
H ×2 at 0.2525 0.9042 0.4553; neighbours 1 N at 1.02 Å
H ×2 at 0.2868 0.7809 0.9532; neighbours 1 N at 1.02 Å
H ×2 at 0.2621 0.6416 0.6737; neighbours 1 N at 1.02 Å
H ×2 at 0.2934 0.5468 0.1436; neighbours 1 N at 1.02 Å
H ×2 at 0.3348 0.5441 0.5567; neighbours 1 N at 1.02 Å
H ×2 at 0.3544 0.5204 0.6934; neighbours 1 N at 1.02 Å
H ×2 at 0.4588 0.6753 0.0986; neighbours 1 N at 1.02 Å
H ×2 at 0.4626 0.6843 0.2453; neighbours 1 N at 1.02 Å
Br ×2 at 0.1513 0.4298 0.8679; neighbours 1 Sc at 2.53 Å
Br ×2 at 0.1340 0.4100 0.3441; neighbours 1 Sc at 2.58 Å
Br ×2 at 0.0137 0.0097 0.7567; neighbours 2 Sc at 2.64–2.67 Å
Br ×2 at 0.4883 0.9748 0.7414; neighbours 2 Sc at 2.68–2.71 Å
Br ×2 at 0.3396 0.2207 0.5361; neighbours 1 Sc at 2.62 Å
Br ×2 at 0.3443 0.2285 0.0748; neighbours 1 Sc at 2.60 Å
N ×2 at 0.1671 0.8027 0.3980; neighbours 3 H at 1.02 Å, 1 Sc at 2.27 Å
N ×2 at 0.1846 0.8186 0.9996; neighbours 3 H at 1.02 Å, 1 Sc at 2.27 Å
N ×2 at 0.3690 0.6583 0.1666; neighbours 3 H at 1.02 Å, 1 Sc at 2.25 Å
N ×2 at 0.3722 0.5996 0.6489; neighbours 3 H at 1.02 Å, 1 Sc at 2.24 Å
Volume 181.4 Å³ per formula unit, formation energy -268 kcal/mol

### NaH4BrO2
Space group P2_1/c (No. 14), 32 atoms in the conventional cell
Cell: a = 6.616 Å, b = 10.350 Å, c = 6.669 Å, β = 115.56 °
Na ×4 at 0.0139 0.6676 0.4537; neighbours 4 O at 2.36–2.44 Å, 2 Br at 2.94–2.95 Å
H ×4 at 0.2425 0.9618 0.3694; neighbours 1 O at 0.97 Å
H ×4 at 0.3673 0.0143 0.2376; neighbours 1 O at 0.97 Å
H ×4 at 0.6438 0.7970 0.0628; neighbours 1 O at 0.97 Å
H ×4 at 0.7857 0.5982 0.7196; neighbours 1 O at 0.97 Å
Br ×4 at 0.2951 0.8813 0.7178; neighbours 2 Na at 2.94–2.95 Å
O ×4 at 0.7802 0.0099 0.7777; neighbours 2 H at 0.97 Å, 2 Na at 2.36 Å
O ×4 at 0.2038 0.3151 0.3310; neighbours 2 H at 0.97 Å, 2 Na at 2.38–2.44 Å
Volume 103.0 Å³ per formula unit, formation energy -240 kcal/mol

### NaH2BrO5
Space group C2 (No. 5), 72 atoms in the conventional cell
Cell: a = 19.283 Å, b = 6.010 Å, c = 7.598 Å, β = 100.96 °
Na ×4 at 0.2591 0.1968 0.3111; neighbours 6 O at 2.31–2.50 Å
Na ×2 at 0.5000 0.6324 0.0000; neighbours 6 O at 2.32–2.60 Å
Na ×2 at 0.5000 0.3564 0.5000; neighbours 6 O at 2.33–2.44 Å
H ×4 at 0.3914 0.1286 0.6248; neighbours 1 O at 0.97 Å
H ×4 at 0.4981 0.9795 0.7444; neighbours 1 O at 0.99 Å
H ×4 at 0.3674 0.4852 0.7015; neighbours 1 O at 0.98 Å
H ×4 at 0.1874 0.0405 0.8994; neighbours 1 O at 0.99 Å
Br ×4 at 0.0866 0.6754 0.9397; neighbours 4 O at 1.62–2.07 Å
Br ×4 at 0.3800 0.7984 0.4509; neighbours 4 O at 1.64–1.99 Å
O ×4 at 0.1654 0.9202 0.2285; neighbours 1 H at 0.98 Å, 1 O at 1.46 Å, 1 Na at 2.45 Å
O ×4 at 0.2855 0.5705 0.1957; neighbours 1 H at 0.99 Å, 1 O at 1.45 Å, 1 Na at 2.50 Å
O ×4 at 0.1563 0.6152 0.8582; neighbours 1 Br at 1.62 Å, 1 Na at 2.31 Å
O ×4 at 0.3070 0.8844 0.5112; neighbours 1 Br at 1.64 Å, 2 Na at 2.32–2.48 Å
O ×4 at 0.0308 0.8423 0.8115; neighbours 1 Br at 1.65 Å, 2 Na at 2.33–2.40 Å
O ×4 at 0.4269 0.6388 0.6066; neighbours 1 Br at 1.65 Å, 1 Na at 2.44 Å
O ×4 at 0.0365 0.4226 0.8388; neighbours 1 H at 0.99 Å, 1 Br at 1.88 Å, 1 Na at 2.32 Å
O ×4 at 0.4284 0.0662 0.5695; neighbours 1 H at 0.97 Å, 1 Br at 1.99 Å, 1 Na at 2.35 Å
O ×4 at 0.3725 0.4737 0.9510; neighbours 1 O at 1.46 Å, 1 Br at 2.07 Å, 1 Na at 2.60 Å
O ×4 at 0.1618 0.0193 0.6467; neighbours 1 O at 1.45 Å, 1 Br at 1.95 Å, 1 Na at 2.45 Å
Volume 108.1 Å³ per formula unit, formation energy -111 kcal/mol

### NaH2BrO5
Space group Cc (No. 9), 72 atoms in the conventional cell
Cell: a = 20.621 Å, b = 6.193 Å, c = 6.651 Å, β = 104.07 °
Na ×4 at 0.2704 0.2020 0.6064; neighbours 7 O at 2.32–2.80 Å
Na ×4 at 0.4932 0.6258 0.2409; neighbours 7 O at 2.30–3.02 Å
H ×4 at 0.4752 0.0070 0.9283; neighbours 1 O at 0.97 Å
H ×4 at 0.1068 0.7087 0.7486; neighbours 1 O at 0.97 Å
H ×4 at 0.3046 0.4935 0.8574; neighbours 1 O at 0.99 Å
H ×4 at 0.1724 0.9519 0.6033; neighbours 1 O at 0.99 Å
Br ×4 at 0.1069 0.6674 0.2315; neighbours 4 O at 1.63–2.07 Å
Br ×4 at 0.3875 0.1961 0.2309; neighbours 4 O at 1.64–2.04 Å
O ×4 at 0.1931 0.9317 0.4856; neighbours 1 H at 0.99 Å, 1 O at 1.45 Å, 1 Na at 2.32 Å
O ×4 at 0.2843 0.4444 0.9694; neighbours 1 H at 0.99 Å, 1 O at 1.46 Å, 2 Na at 2.42–2.80 Å
O ×4 at 0.1624 0.6395 0.0958; neighbours 1 Br at 1.63 Å, 1 Na at 2.42 Å
O ×4 at 0.3270 0.1046 0.3297; neighbours 1 Br at 1.65 Å, 2 Na at 2.48–2.52 Å
O ×4 at 0.0378 0.7746 0.0910; neighbours 1 Br at 1.64 Å, 2 Na at 2.37–2.65 Å
O ×4 at 0.4397 0.3502 0.3950; neighbours 1 Br at 1.64 Å, 2 Na at 2.30–2.39 Å
O ×4 at 0.0722 0.3836 0.1655; neighbours 1 H at 0.97 Å, 1 Br at 1.91 Å, 1 Na at 2.42 Å
O ×4 at 0.4401 0.9491 0.3094; neighbours 1 H at 0.97 Å, 1 Br at 1.87 Å, 1 Na at 2.38 Å
O ×4 at 0.3396 0.4834 0.1488; neighbours 1 O at 1.46 Å, 1 Br at 2.04 Å, 1 Na at 2.39 Å
O ×4 at 0.1368 0.9808 0.3126; neighbours 1 O at 1.45 Å, 1 Br at 2.07 Å, 1 Na at 3.02 Å
Volume 103.0 Å³ per formula unit, formation energy -111 kcal/mol

### NaH6BrO5
Space group P-1 (No. 2), 26 atoms in the conventional cell
Cell: a = 5.345 Å, b = 6.408 Å, c = 8.899 Å, α = 72.50 °, β = 87.60 °, γ = 70.26 °
Na ×2 at 0.2680 0.4543 0.3992; neighbours 6 O at 2.33–2.45 Å
H ×2 at 0.3833 0.6718 0.0708; neighbours 1 O at 0.98 Å
H ×2 at 0.5891 0.4237 0.1510; neighbours 1 O at 0.98 Å
H ×2 at 0.7415 0.0966 0.5625; neighbours 1 O at 0.98 Å
H ×2 at 0.8523 0.2325 0.4179; neighbours 1 O at 0.97 Å
H ×2 at 0.2956 0.3314 0.7340; neighbours 1 O at 0.97 Å
H ×2 at 0.1976 0.1305 0.7352; neighbours 1 O at 0.97 Å
Br ×2 at 0.1155 0.1593 0.1257; neighbours 2 O at 1.72–1.73 Å
O ×2 at 0.1590 0.1848 0.3084; neighbours 1 Br at 1.72 Å, 1 Na at 2.35 Å
O ×2 at 0.7954 0.1514 0.1170; neighbours 1 Br at 1.73 Å
O ×2 at 0.4887 0.5718 0.1690; neighbours 2 H at 0.98 Å, 1 Na at 2.37 Å
O ×2 at 0.7123 0.2537 0.4908; neighbours 2 H at 0.97 Å, 2 Na at 2.33–2.39 Å
O ×2 at 0.1813 0.2894 0.6746; neighbours 2 H at 0.97 Å, 2 Na at 2.39–2.45 Å
Volume 136.5 Å³ per formula unit, formation energy -302 kcal/mol

### Na9H4S4BrO20
Space group P4/n (No. 85), 152 atoms in the conventional cell, origin choice 2
Cell: a = 14.828 Å, c = 8.377 Å
Na ×8 at 0.1267 0.6469 0.1834; neighbours 5 O at 2.29–2.49 Å, 1 Br at 2.84 Å
Na ×2 at 0.2500 0.7500 0.5000; neighbours 8 O at 2.54–2.57 Å
Na ×8 at 0.1087 0.6269 0.7975; neighbours 5 O at 2.31–2.44 Å, 1 Br at 3.26 Å
Na ×8 at 0.1257 0.3549 0.3148; neighbours 5 O at 2.29–2.45 Å, 1 Br at 2.93 Å
Na ×2 at 0.2500 0.2500 0.9809; neighbours 8 O at 2.50–2.61 Å
Na ×8 at 0.1108 0.3711 0.6991; neighbours 5 O at 2.31–2.47 Å, 1 Br at 3.15 Å
H ×8 at 0.0652 0.5237 0.3856; neighbours 1 O at 0.99 Å
H ×8 at 0.0658 0.4785 0.1115; neighbours 1 O at 0.99 Å
S ×8 at 0.2357 0.5403 0.4972; neighbours 4 O at 1.47–1.49 Å
S ×8 at 0.2357 0.4599 0.9985; neighbours 4 O at 1.47–1.49 Å
Br ×2 at 0.2500 0.7500 0.0000; neighbours 8 Na at 2.84–3.26 Å
Br ×2 at 0.2500 0.2500 0.5126; neighbours 8 Na at 2.93–3.15 Å
O ×8 at 0.0246 0.5413 0.2973; neighbours 1 H at 0.99 Å, 1 O at 1.45 Å, 2 Na at 2.38 Å
O ×8 at 0.0252 0.4608 0.1997; neighbours 1 H at 0.99 Å, 1 O at 1.45 Å, 2 Na at 2.37 Å
O ×8 at 0.3168 0.4837 0.4965; neighbours 1 S at 1.47 Å, 2 Na at 2.30–2.34 Å
O ×8 at 0.2339 0.5972 0.6417; neighbours 1 S at 1.48 Å, 3 Na at 2.31–2.57 Å
O ×8 at 0.1538 0.4825 0.4943; neighbours 1 S at 1.49 Å, 2 Na at 2.45 Å
O ×8 at 0.2364 0.5999 0.3561; neighbours 1 S at 1.48 Å, 3 Na at 2.29–2.54 Å
O ×8 at 0.3167 0.5166 0.9986; neighbours 1 S at 1.47 Å, 2 Na at 2.30–2.34 Å
O ×8 at 0.2354 0.4023 0.8547; neighbours 1 S at 1.48 Å, 3 Na at 2.31–2.50 Å
O ×8 at 0.1536 0.5174 0.9995; neighbours 1 S at 1.49 Å, 2 Na at 2.44–2.49 Å
O ×8 at 0.2353 0.4009 0.1404; neighbours 1 S at 1.48 Å, 3 Na at 2.29–2.61 Å
Volume 460.4 Å³ per formula unit, formation energy -1548 kcal/mol

### H9BrO4
Space group P1 (No. 1), 56 atoms in the conventional cell
Cell: a = 6.996 Å, b = 7.310 Å, c = 11.461 Å, α = 90.09 °, β = 90.77 °, γ = 110.13 °
H ×1 at 0.8701 0.9832 0.7413; neighbours 1 O at 0.98 Å
H ×1 at 0.6782 0.0085 0.6849; neighbours 1 O at 0.97 Å
H ×1 at 0.3236 0.0003 0.1662; neighbours 1 O at 0.99 Å
H ×1 at 0.1269 0.0102 0.2388; neighbours 1 O at 1.02 Å
H ×1 at 0.2004 0.8206 0.2548; neighbours 1 O at 1.02 Å
H ×1 at 0.0727 0.8508 0.8202; neighbours 1 O at 0.97 Å
H ×1 at 0.1975 0.9968 0.7280; neighbours 1 O at 0.98 Å
H ×1 at 0.9573 0.1575 0.3022; neighbours 1 O at 0.98 Å
H ×1 at 0.9388 0.1287 0.1623; neighbours 1 O at 0.98 Å
H ×1 at 0.4673 0.1993 0.8031; neighbours 1 O at 0.97 Å
H ×1 at 0.3866 0.3270 0.7247; neighbours 1 O at 0.97 Å
H ×1 at 0.5407 0.7737 0.3296; neighbours 1 O at 0.98 Å
H ×1 at 0.7103 0.8647 0.2414; neighbours 1 O at 0.98 Å
H ×1 at 0.3667 0.6462 0.6718; neighbours 1 O at 0.98 Å
H ×1 at 0.1798 0.5158 0.7447; neighbours 1 O at 0.99 Å
H ×1 at 0.6557 0.5831 0.2626; neighbours 1 O at 1.04 Å
H ×1 at 0.8563 0.5126 0.2754; neighbours 1 O at 1.00 Å
H ×1 at 0.6441 0.3964 0.3467; neighbours 1 O at 1.00 Å
H ×1 at 0.9021 0.4676 0.8487; neighbours 1 O at 0.97 Å
H ×1 at 0.8650 0.2791 0.7686; neighbours 1 O at 1.00 Å
H ×1 at 0.1323 0.5556 0.3523; neighbours 1 O at 0.98 Å
H ×1 at 0.1630 0.5345 0.2181; neighbours 1 O at 1.00 Å
H ×1 at 0.6615 0.4609 0.5672; neighbours 1 O at 1.00 Å
H ×1 at 0.8231 0.5123 0.6783; neighbours 1 O at 1.02 Å
H ×1 at 0.8477 0.6722 0.5682; neighbours 1 O at 1.02 Å
H ×1 at 0.3920 0.5138 0.1013; neighbours 1 O at 0.96 Å
H ×1 at 0.1851 0.3554 0.0709; neighbours 1 O at 0.97 Å
H ×1 at 0.3826 0.3061 0.4691; neighbours 1 O at 0.98 Å
H ×1 at 0.5174 0.1771 0.4841; neighbours 1 O at 0.98 Å
H ×1 at 0.4223 0.6486 0.8469; neighbours 1 O at 1.06 Å
H ×1 at 0.6239 0.6985 0.9429; neighbours 1 O at 1.00 Å
H ×1 at 0.4771 0.8292 0.9487; neighbours 1 O at 1.00 Å
H ×1 at 0.9706 0.9428 0.4892; neighbours 1 O at 0.97 Å
H ×1 at 0.1196 0.8293 0.4961; neighbours 1 O at 0.98 Å
H ×1 at 0.9629 0.0440 0.9864; neighbours 1 O at 0.97 Å
H ×1 at 0.8210 0.1657 0.9932; neighbours 1 O at 0.97 Å
Br ×1 at 0.0476 0.2907 0.4845
Br ×1 at 0.9076 0.6927 0.0007
Br ×1 at 0.4616 0.8485 0.5113
Br ×1 at 0.4722 0.1023 0.0033
O ×1 at 0.7630 0.0386 0.7547; neighbours 2 H at 0.97 Å
O ×1 at 0.2515 0.9670 0.2416; neighbours 3 H at 0.99–1.02 Å
O ×1 at 0.0710 0.8876 0.7392; neighbours 2 H at 0.97 Å
O ×1 at 0.9381 0.0646 0.2377; neighbours 2 H at 0.98 Å
O ×1 at 0.4261 0.2123 0.7234; neighbours 2 H at 0.97 Å
O ×1 at 0.5889 0.7499 0.2533; neighbours 2 H at 0.98 Å
O ×1 at 0.3296 0.5630 0.7405; neighbours 2 H at 0.98 Å
O ×1 at 0.7036 0.4638 0.2729; neighbours 3 H at 1.00–1.04 Å
O ×1 at 0.9244 0.4238 0.7715; neighbours 2 H at 0.97–1.00 Å
O ×1 at 0.1020 0.5999 0.2763; neighbours 2 H at 0.98–1.00 Å
O ×1 at 0.7490 0.5675 0.6187; neighbours 3 H at 1.00–1.02 Å
O ×1 at 0.2698 0.4267 0.1354; neighbours 2 H at 0.96 Å
O ×1 at 0.5240 0.3100 0.4658; neighbours 2 H at 0.98 Å
O ×1 at 0.4807 0.6961 0.9314; neighbours 3 H at 1.00–1.06 Å
O ×1 at 0.9775 0.8129 0.4794; neighbours 2 H at 0.97 Å
O ×1 at 0.9582 0.1690 0.0120; neighbours 2 H at 0.97 Å
Volume 137.6 Å³ per formula unit, formation energy -330 kcal/mol

### H9BrO4
Space group P2_1 (No. 4), 56 atoms in the conventional cell
Cell: a = 6.476 Å, b = 12.619 Å, c = 6.978 Å, β = 99.47 °
H ×2 at 0.7799 0.6445 0.3519; neighbours 1 O at 0.97 Å
H ×2 at 0.7598 0.7472 0.4673; neighbours 1 O at 0.98 Å
H ×2 at 0.5518 0.8410 0.6567; neighbours 1 O at 0.97 Å
H ×2 at 0.4376 0.7590 0.5130; neighbours 1 O at 0.97 Å
H ×2 at 0.0933 0.7159 0.3509; neighbours 1 O at 0.99 Å
H ×2 at 0.2747 0.6393 0.3132; neighbours 1 O at 0.97 Å
H ×2 at 0.4479 0.7978 0.9916; neighbours 1 O at 1.01 Å
H ×2 at 0.2655 0.7578 0.1181; neighbours 1 O at 1.02 Å
H ×2 at 0.1992 0.8450 0.9383; neighbours 1 O at 1.01 Å
H ×2 at 0.7715 0.8574 0.9852; neighbours 1 O at 0.97 Å
H ×2 at 0.7560 0.7798 0.1590; neighbours 1 O at 0.99 Å
H ×2 at 0.9256 0.6071 0.8004; neighbours 1 O at 0.97 Å
H ×2 at 0.7773 0.6754 0.9131; neighbours 1 O at 0.98 Å
H ×2 at 0.0113 0.4396 0.2583; neighbours 1 O at 0.98 Å
H ×2 at 0.9381 0.4925 0.0588; neighbours 1 O at 0.97 Å
H ×2 at 0.4046 0.4927 0.6867; neighbours 1 O at 1.01 Å
H ×2 at 0.5763 0.4930 0.5482; neighbours 1 O at 1.00 Å
H ×2 at 0.6526 0.5383 0.7721; neighbours 1 O at 1.03 Å
Br ×2 at 0.5216 0.5136 0.2365
Br ×2 at 0.0807 0.4863 0.5979
O ×2 at 0.8370 0.7156 0.3715; neighbours 2 H at 0.97 Å
O ×2 at 0.5663 0.7709 0.6040; neighbours 2 H at 0.97 Å
O ×2 at 0.2337 0.7135 0.3141; neighbours 2 H at 0.97 Å
O ×2 at 0.2940 0.7832 0.9860; neighbours 3 H at 1.01 Å
O ×2 at 0.6983 0.7954 0.0223; neighbours 2 H at 0.97 Å
O ×2 at 0.8220 0.6033 0.8866; neighbours 2 H at 0.97 Å
O ×2 at 0.9835 0.4251 0.1191; neighbours 2 H at 0.97 Å
O ×2 at 0.5592 0.4842 0.6870; neighbours 3 H at 1.00–1.03 Å
Volume 140.6 Å³ per formula unit, formation energy -329 kcal/mol